Crystal structures (calculated, ±0.03 eV/atom)

### BaMg6VO8
Space group Cm (No. 8), 32 atoms in the conventional cell
Cell: a = 5.898 Å, b = 5.898 Å, c = 10.977 Å, β = 90.29 °
Ba ×2; neighbours 5 O at 2.47–2.99 Å
Mg ×2; neighbours 6 O at 2.06–2.27 Å
Mg ×2; neighbours 5 O at 2.00–2.10 Å
Mg ×4; neighbours 6 O at 2.09–2.29 Å
Mg ×4; neighbours 5 O at 2.02–2.10 Å
V ×2; neighbours 6 O at 2.04–2.29 Å
O ×2; neighbours 1 V at 2.04 Å, 4 Mg at 2.10 Å
O ×2; neighbours 4 Mg at 2.10 Å, 1 V at 2.29 Å, 1 Ba at 2.99 Å
O ×2; neighbours 6 Mg at 2.00–2.09 Å
O ×2; neighbours 5 Mg at 2.09–2.27 Å
O ×4; neighbours 4 Mg at 2.02–2.29 Å, 2 V at 2.09 Å
O ×4; neighbours 3 Mg at 2.10 Å, 2 Ba at 2.47 Å
Volume 190.9 Å³ per formula unit, formation energy -2.791 eV/atom

### Ba3MgV2O8
Space group C2 (No. 5), 28 atoms in the conventional cell
Cell: a = 10.079 Å, b = 6.465 Å, c = 7.756 Å, β = 117.03 °
Ba ×4; neighbours 9 O at 2.66–3.43 Å
Ba ×2; neighbours 10 O at 2.64–3.62 Å
Mg ×2; neighbours 4 O at 1.94 Å
V ×4; neighbours 4 O at 1.73–1.89 Å
O ×4; neighbours 1 V at 1.86 Å, 1 Mg at 1.94 Å, 3 Ba at 2.66–3.62 Å
O ×4; neighbours 1 V at 1.73 Å, 3 Ba at 2.68–2.73 Å
O ×4; neighbours 1 V at 1.89 Å, 1 Mg at 1.96 Å, 4 Ba at 2.86–3.43 Å
O ×4; neighbours 1 V at 1.74 Å, 4 Ba at 2.64–3.17 Å
Volume 225.1 Å³ per formula unit, formation energy -2.835 eV/atom